Crystal structures (calculated, from a machine-learned potential, ±5 kJ/mol per atom)

### K5Mo24S28
Space group P-3 (No. 147), 57 atoms in the conventional cell
Cell: a = 9.507 Å, c = 14.590 Å
K ×2; neighbours 11 S at 2.92–4.03 Å
K ×2; neighbours 9 S at 3.24–4.02 Å
K ×1; neighbours 12 S at 3.36–3.86 Å
Mo ×6; neighbours 5 S at 2.42–2.51 Å, 5 Mo at 2.75–2.86 Å
Mo ×6; neighbours 1 Mo at 2.18 Å, 4 S at 2.36–2.60 Å
Mo ×6; neighbours 5 S at 2.36–2.51 Å, 2 Mo at 2.76–2.86 Å
Mo ×6; neighbours 4 S at 2.38–2.49 Å, 4 Mo at 2.59–2.86 Å
S ×6; neighbours 4 Mo at 2.43–2.60 Å, 2 K at 3.01–4.02 Å
S ×6; neighbours 4 Mo at 2.36–2.48 Å, 2 K at 3.36–3.75 Å
S ×6; neighbours 3 Mo at 2.36–2.58 Å, 1 K at 3.24 Å
S ×6; neighbours 4 Mo at 2.48–2.51 Å, 3 K at 3.68–3.94 Å
S ×2; neighbours 6 Mo at 2.36–2.42 Å, 1 K at 4.03 Å
S ×2; neighbours 3 Mo at 2.41 Å, 1 K at 2.92 Å
Volume 1142.1 Å³ per formula unit, formation energy -3254 kJ/mol

### Ce2Zn5Sn
Space group Cmcm (No. 63), 32 atoms in the conventional cell
Cell: a = 4.489 Å, b = 16.457 Å, c = 9.016 Å
Ce ×4; neighbours 13 Zn at 3.13–3.30 Å, 2 Sn at 3.34 Å, 4 Ce at 4.08–4.49 Å
Ce ×4; neighbours 10 Zn at 3.21–3.61 Å, 4 Sn at 3.31 Å, 6 Ce at 4.08–4.51 Å
Zn ×8; neighbours 6 Zn at 2.55–2.92 Å, 4 Ce at 3.13–3.24 Å
Zn ×8; neighbours 4 Zn at 2.55–2.73 Å, 1 Sn at 2.67 Å, 5 Ce at 3.19–3.42 Å
Zn ×4; neighbours 6 Zn at 2.56–2.92 Å, 1 Sn at 2.63 Å, 5 Ce at 3.13–3.61 Å
Sn ×4; neighbours 3 Zn at 2.63–2.67 Å, 6 Ce at 3.31–3.34 Å
Volume 166.5 Å³ per formula unit, formation energy -388 kJ/mol

### Ce3ZrO8
Space group P4/mmm (No. 123), 12 atoms in the conventional cell
Cell: a = 3.750 Å, c = 10.649 Å
Ce ×2; neighbours 8 O at 2.32 Å
Ce ×1; neighbours 8 O at 2.32 Å
Zr ×1; neighbours 8 O at 2.25 Å
O ×4; neighbours 2 Zr at 2.25 Å, 2 Ce at 2.32 Å
O ×4; neighbours 4 Ce at 2.32 Å
Volume 149.7 Å³ per formula unit, formation energy -4360 kJ/mol

### NdPd3As2
Space group C2/m (No. 12), 36 atoms in the conventional cell
Cell: a = 16.526 Å, b = 4.059 Å, c = 9.949 Å, β = 107.78 °
Nd ×4; neighbours 6 As at 3.09–3.20 Å, 11 Pd at 3.19–3.58 Å, 3 Nd at 4.06–4.47 Å
Nd ×2; neighbours 6 As at 3.14 Å, 10 Pd at 3.14–3.70 Å, 4 Nd at 4.06–4.47 Å
As ×4; neighbours 6 Pd at 2.48–2.58 Å, 3 Nd at 3.14–3.20 Å
As ×4; neighbours 5 Pd at 2.48–2.73 Å, 4 Nd at 3.09–3.14 Å
As ×4; neighbours 7 Pd at 2.39–2.65 Å, 2 Nd at 3.13 Å
Pd ×4; neighbours 4 As at 2.53–2.61 Å, 5 Pd at 2.81–2.95 Å, 3 Nd at 3.17–3.57 Å
Pd ×4; neighbours 4 As at 2.39–2.65 Å, 5 Pd at 2.81–2.91 Å, 3 Nd at 3.21–3.58 Å
Pd ×4; neighbours 4 As at 2.46–2.73 Å, 5 Pd at 2.76–2.95 Å, 3 Nd at 3.14–3.47 Å
Pd ×2; neighbours 4 As at 2.42–2.73 Å, 4 Pd at 2.85 Å, 4 Nd at 3.40 Å
Pd ×4; neighbours 4 As at 2.48–2.56 Å, 3 Pd at 2.76–2.98 Å, 5 Nd at 3.25–3.70 Å
Volume 105.9 Å³ per formula unit, formation energy -541 kJ/mol

### Na4Ga2Si3Ge2S3O24
Space group P1 (No. 1), 114 atoms in the conventional cell
Cell: a = 8.395 Å, b = 8.608 Å, c = 22.416 Å, α = 83.81 °, β = 84.10 °, γ = 60.83 °
Na: neighbours 5 to 8 O at 2.16–3.02 Å
Ga: neighbours 4 to 6 O at 1.79–2.27 Å
Si: neighbours 4 O at 1.56–1.70 Å
Ge: neighbours 4 to 6 O at 1.72–2.06 Å
S: neighbours 4 O at 1.43–1.56 Å
O: neighbours 0 to 1 Si at 1.56–1.70 Å, 0 to 1 Ga at 1.79–2.27 Å, 0 to 3 Na at 2.16–3.02 Å, 0 to 1 S at 1.43–1.56 Å, 0 to 1 Ge at 1.72–2.06 Å
Volume 467.9 Å³ per formula unit, formation energy -7945 kJ/mol

### LiFe2O2F3
Space group C2/c (No. 15), 32 atoms in the conventional cell
Cell: a = 10.537 Å, b = 4.959 Å, c = 6.956 Å, β = 111.34 °
Li ×4; neighbours 2 F at 1.74 Å
Fe ×8; neighbours 3 O at 1.90–2.00 Å, 3 F at 2.00–2.10 Å
O ×8; neighbours 3 Fe at 1.90–2.00 Å
F ×4; neighbours 2 Fe at 2.02 Å
F ×8; neighbours 1 Li at 1.74 Å, 2 Fe at 2.00–2.10 Å
Volume 84.6 Å³ per formula unit, formation energy -1790 kJ/mol